Li3Mn2TiO6 polymorphs (computed, machine-learned potential, ±8 kJ/mol)

a) C2/m, 111.9 Å³ per formula unit, relative energy 4.5 kJ/mol; a = 15.867 Å, b = 2.908 Å, c = 11.816 Å, β = 124.8 °
   Li: 6 O at 1.98–2.48 Å
   Ti: 6 O at 1.85–2.12 Å
   Mn: 6 O at 1.96–2.29 Å
   O: 0 to 2 Ti at 1.85–2.12 Å, 3 Li at 1.98–2.48 Å, 1 to 3 Mn at 1.96–2.29 Å

b) Cm, 112.3 Å³ per formula unit, relative energy 9.2 kJ/mol; a = 13.436 Å, b = 2.905 Å, c = 5.878 Å, β = 101.8 °
   Li: 5 to 6 O at 1.98–2.38 Å
   Ti: 6 O at 1.83–2.16 Å
   Mn: 6 O at 1.97–2.33 Å
   O: 1 to 3 Mn at 1.97–2.33 Å, 0 to 2 Ti at 1.83–2.16 Å, 2 to 3 Li at 1.98–2.38 Å

c) P-1, 112.1 Å³ per formula unit, relative energy 0.0 kJ/mol; a = 5.876 Å, b = 6.528 Å, c = 6.826 Å, α = 73.9 °, β = 77.6 °, γ = 63.6 °
   Li: 6 O at 1.97–2.47 Å
   Ti: 6 O at 1.95–2.00 Å
   Mn: 6 O at 1.91–2.31 Å
   O: 0 to 2 Ti at 1.95–2.00 Å, 1 to 3 Mn at 1.91–2.31 Å, 3 Li at 1.97–2.47 Å

Li3Mn3O5F3 polymorphs (±9 kJ/mol)

1) P1, 140.5 Å³ per formula unit, energy above the lowest 0.0 kJ/mol; a = 5.674 Å, b = 5.759 Å, c = 5.852 Å, α = 92.8 °, β = 118.9 °, γ = 116.7 °
   Li: 1 to 3 F at 1.81–2.11 Å, 2 to 3 O at 1.94–2.08 Å
   Mn: 3 to 5 O at 1.83–1.97 Å, 1 to 3 F at 1.97–2.16 Å, 0 to 1 Mn at 2.77 Å
   O: 2 to 3 Mn at 1.83–1.97 Å, 1 to 2 Li at 1.94–2.08 Å
   F: 2 Li at 1.81–2.11 Å, 2 Mn at 1.97–2.16 Å
2) P1, 141.4 Å³ per formula unit, energy above the lowest 83.9 kJ/mol; a = 5.763 Å, b = 5.792 Å, c = 5.813 Å, α = 60.2 °, β = 60.6 °, γ = 63.7 °
   Li: 1 to 2 F at 1.84–2.02 Å, 2 to 4 O at 1.96–2.08 Å
   Mn: 3 to 5 O at 1.85–2.01 Å, 1 to 3 F at 2.04–2.13 Å, 1 to 2 Mn at 2.79 Å
   O: 2 to 3 Mn at 1.85–2.01 Å, 1 to 2 Li at 1.96–2.08 Å
   F: 1 to 2 Li at 1.84–2.02 Å, 2 to 3 Mn at 2.04–2.13 Å

Li3Mn3P4O16 polymorphs (±17 kJ/mol)

A) C2/c, 314.3 Å³ per formula unit, relative energy 55.3 kJ/mol; a = 18.188 Å, b = 6.719 Å, c = 10.294 Å, β = 91.8 °
   Li: 4 O at 1.87–2.40 Å
   Mn: 6 O at 1.87–2.25 Å
   P: 4 O at 1.49–1.61 Å
   O: 1 P at 1.49–1.61 Å, 0 to 2 Mn at 1.87–2.25 Å, 0 to 2 Li at 1.87–2.40 Å
B) P1, 295.5 Å³ per formula unit, relative energy 0.0 kJ/mol; a = 7.977 Å, b = 8.761 Å, c = 12.737 Å, α = 84.8 °, β = 89.9 °, γ = 89.9 °
   Li: 5 O at 1.81–2.37 Å
   Mn: 5 to 6 O at 1.84–2.39 Å
   P: 4 O at 1.47–1.61 Å
   O: 1 P at 1.47–1.61 Å, 0 to 2 Li at 1.81–2.37 Å, 0 to 2 Mn at 1.84–2.39 Å
C) P-1, 298.9 Å³ per formula unit, relative energy 160.2 kJ/mol; a = 8.347 Å, b = 9.009 Å, c = 9.822 Å, α = 107.0 °, β = 105.9 °, γ = 110.9 °
   Li: 3 to 4 O at 1.87–2.20 Å
   Mn: 5 to 6 O at 1.82–2.53 Å
   P: 4 O at 1.47–1.59 Å
   O: 1 P at 1.47–1.59 Å, 0 to 2 Mn at 1.82–2.53 Å, 0 to 2 Li at 1.87–2.20 Å
D) P2_1, 311.3 Å³ per formula unit, relative energy 99.3 kJ/mol; a = 8.141 Å, b = 5.430 Å, c = 14.120 Å, β = 94.2 °
   Li: 3 to 4 O at 1.84–2.07 Å
   Mn: 6 O at 1.86–2.47 Å
   P: 4 O at 1.50–1.59 Å
   O: 1 P at 1.50–1.59 Å, 0 to 2 Mn at 1.86–2.47 Å, 0 to 2 Li at 1.84–2.07 Å
E) P1, 300.3 Å³ per formula unit, relative energy 102.8 kJ/mol; a = 4.970 Å, b = 6.547 Å, c = 9.840 Å, α = 103.7 °, β = 91.2 °, γ = 104.2 °
   Li: 4 O at 1.83–2.32 Å
   Mn: 6 O at 1.86–2.26 Å
   P: 4 O at 1.46–1.63 Å
   O: 0 to 2 P at 1.46–1.63 Å, 0 to 3 Mn at 1.86–2.26 Å, 0 to 2 Li at 1.83–2.32 Å
F) Pc, 270.3 Å³ per formula unit, relative energy 22.3 kJ/mol; a = 10.777 Å, b = 5.848 Å, c = 9.516 Å, β = 115.7 °
   Li: 4 to 6 O at 1.91–2.40 Å
   Mn: 6 O at 1.84–2.29 Å
   P: 4 O at 1.49–1.57 Å
   O: 1 P at 1.49–1.57 Å, 0 to 2 Mn at 1.84–2.29 Å, 0 to 2 Li at 1.91–2.40 Å
G) P1, 303.1 Å³ per formula unit, relative energy 86.8 kJ/mol; a = 7.929 Å, b = 8.804 Å, c = 13.048 Å, α = 93.2 °, β = 90.3 °, γ = 90.1 °
   Li: 4 to 6 O at 1.89–2.39 Å
   Mn: 5 O at 1.88–2.21 Å
   P: 4 O at 1.48–1.63 Å
   O: 1 P at 1.48–1.63 Å, 0 to 2 Mn at 1.88–2.21 Å, 0 to 2 Li at 1.89–2.39 Å
H) P2_1, 277.9 Å³ per formula unit, relative energy 76.1 kJ/mol; a = 5.996 Å, b = 11.341 Å, c = 8.315 Å, β = 100.6 °
   Li: 4 to 5 O at 1.91–2.41 Å
   Mn: 5 O at 1.84–2.09 Å
   P: 4 O at 1.50–1.58 Å
   O: 1 P at 1.50–1.58 Å, 0 to 2 Mn at 1.84–2.09 Å, 0 to 3 Li at 1.91–2.41 Å